Relaxed crystal structures (computed, ±0.07 eV/atom)

### Mg16UAl12
Space group R3m (No. 160), 87 atoms in the conventional cell
Cell: a = 15.076 Å, c = 8.831 Å
Mg ×9 at 0.8664 0.7327 0.4505; neighbours 5 Al at 2.82–3.20 Å, 7 Mg at 3.04–3.26 Å, 1 U at 3.56 Å
Mg ×9 at 0.7775 0.5549 0.8318; neighbours 5 Al at 2.79–3.11 Å, 1 U at 3.10 Å, 7 Mg at 3.11–3.40 Å
Mg ×3 at 0.6667 0.3333 0.3304; neighbours 3 Mg at 3.14 Å, 12 Al at 3.17–3.21 Å, 1 U at 3.32 Å
Mg ×9 at 0.7808 0.5615 0.2167; neighbours 7 Mg at 3.04–3.51 Å, 6 Al at 3.05–3.11 Å
Mg ×18 at 0.9956 0.6927 0.6946; neighbours 4 Al at 2.93–3.18 Å, 8 Mg at 3.04–3.51 Å
U ×3 at 0.0000 0.0000 0.3731; neighbours 7 Mg at 3.10–3.56 Å, 9 Al at 3.19 Å
Al ×9 at 0.9393 0.8786 0.6867; neighbours 3 Al at 2.66–2.75 Å, 6 Mg at 2.82–3.17 Å, 1 U at 3.19 Å
Al ×9 at 0.8791 0.7583 0.9301; neighbours 3 Al at 2.66–2.77 Å, 8 Mg at 2.79–3.21 Å
Al ×18 at 0.8465 0.5151 0.5192; neighbours 3 Al at 2.68–2.77 Å, 7 Mg at 2.93–3.20 Å, 1 U at 3.19 Å
Volume 579.4 Å³ per formula unit, formation energy -0.044 eV/atom

---

### K4NiTi3P6O24
Space group P2_1 (No. 4), 76 atoms in the conventional cell
Cell: a = 9.801 Å, b = 9.796 Å, c = 9.816 Å, β = 90.22 °
K ×2 at 0.1909 0.4376 0.9397; neighbours 15 O at 2.78–3.53 Å
K ×2 at 0.0532 0.7014 0.2844; neighbours 11 O at 2.70–3.55 Å
K ×2 at 0.6787 0.5676 0.5678; neighbours 14 O at 2.81–3.41 Å
K ×2 at 0.5382 0.2937 0.1949; neighbours 10 O at 2.68–3.53 Å
Ti ×2 at 0.1679 0.0853 0.0871; neighbours 6 O at 1.86–1.99 Å
Ti ×2 at 0.1091 0.8596 0.6436; neighbours 6 O at 1.92–1.99 Å
Ti ×2 at 0.6589 0.9120 0.4117; neighbours 6 O at 1.90–1.96 Å
Ni ×2 at 0.6055 0.1455 0.8562; neighbours 6 O at 2.02–2.07 Å
P ×2 at 0.2103 0.3693 0.2769; neighbours 4 O at 1.49–1.55 Å
P ×2 at 0.1180 0.7782 0.9575; neighbours 4 O at 1.49–1.55 Å
P ×2 at 0.0267 0.5404 0.6291; neighbours 4 O at 1.52 Å
P ×2 at 0.7058 0.6244 0.2268; neighbours 4 O at 1.50–1.56 Å
P ×2 at 0.6260 0.2288 0.5419; neighbours 4 O at 1.50–1.55 Å
P ×2 at 0.5204 0.4564 0.8750; neighbours 4 O at 1.50–1.56 Å
O ×2 at 0.2493 0.1471 0.9211; neighbours 1 P at 1.54 Å, 1 Ti at 1.92 Å, 1 K at 2.91 Å
O ×2 at 0.2145 0.7055 0.0502; neighbours 1 P at 1.49 Å, 1 Ni at 2.07 Å, 3 K at 2.80–3.53 Å
O ×2 at 0.2332 0.2283 0.2109; neighbours 1 P at 1.54 Å, 1 Ti at 1.96 Å, 3 K at 2.82–3.38 Å
O ×2 at 0.1893 0.0291 0.7009; neighbours 1 P at 1.56 Å, 1 Ti at 1.92 Å, 2 K at 2.92–2.97 Å
O ×2 at 0.1689 0.7720 0.8081; neighbours 1 P at 1.55 Å, 1 Ti at 1.92 Å, 2 K at 2.88–3.53 Å
O ×2 at 0.1747 0.4988 0.6537; neighbours 1 P at 1.52 Å, 1 Ti at 1.95 Å, 1 K at 2.87 Å
O ×2 at 0.0953 0.9293 0.9945; neighbours 1 P at 1.54 Å, 1 Ti at 1.91 Å, 1 K at 2.88 Å
O ×2 at 0.0582 0.4106 0.2683; neighbours 1 P at 1.55 Å, 1 Ti at 1.92 Å, 2 K at 2.85–3.49 Å
O ×2 at 0.0505 0.0190 0.2376; neighbours 1 P at 1.53 Å, 1 Ti at 1.99 Å, 3 K at 3.04–3.30 Å
O ×2 at 0.0440 0.9485 0.4764; neighbours 1 P at 1.54 Å, 1 Ti at 1.96 Å, 3 K at 2.99–3.55 Å
O ×2 at 0.0203 0.6885 0.5791; neighbours 1 P at 1.53 Å, 1 Ti at 1.99 Å, 1 K at 2.91 Å
O ×2 at 0.0226 0.2101 0.0319; neighbours 1 P at 1.54 Å, 1 Ti at 1.95 Å, 3 K at 2.92–3.40 Å
O ×2 at 0.7543 0.8514 0.5716; neighbours 1 P at 1.54 Å, 1 Ti at 1.92 Å, 1 K at 2.88 Å
O ×2 at 0.7257 0.3016 0.4430; neighbours 1 P at 1.55 Å, 1 Ti at 1.92 Å, 2 K at 2.92–3.05 Å
O ×2 at 0.7237 0.7624 0.3000; neighbours 1 P at 1.54 Å, 1 Ti at 1.94 Å, 3 K at 3.03–3.29 Å
O ×2 at 0.7043 0.9712 0.7968; neighbours 1 P at 1.49 Å, 1 Ni at 2.05 Å, 3 K at 2.80–3.37 Å
O ×2 at 0.6769 0.2444 0.6850; neighbours 1 P at 1.50 Å, 1 Ni at 2.06 Å, 2 K at 2.70–3.37 Å
O ×2 at 0.6743 0.4942 0.8591; neighbours 1 P at 1.56 Å, 1 Ti at 1.86 Å, 1 K at 2.95 Å
O ×2 at 0.6091 0.0790 0.4999; neighbours 1 P at 1.53 Å, 1 Ti at 1.92 Å, 1 K at 2.90 Å
O ×2 at 0.5652 0.5661 0.2393; neighbours 1 P at 1.50 Å, 1 Ni at 2.07 Å, 2 K at 2.72–3.41 Å
O ×2 at 0.5390 0.9738 0.2721; neighbours 1 P at 1.56 Å, 1 Ti at 1.90 Å, 3 K at 2.81–3.39 Å
O ×2 at 0.5533 0.0584 0.0382; neighbours 1 P at 1.50 Å, 1 Ni at 2.05 Å, 2 K at 2.77 Å
O ×2 at 0.5060 0.3121 0.9246; neighbours 1 P at 1.50 Å, 1 Ni at 2.02 Å, 2 K at 2.68–3.33 Å
O ×2 at 0.5128 0.7981 0.4859; neighbours 1 P at 1.54 Å, 1 Ti at 1.96 Å, 3 K at 2.89–3.28 Å
Volume 471.2 Å³ per formula unit, formation energy -2.728 eV/atom

---

### Sr2ZnSi2O7
Space group P-42_1m (No. 113), 24 atoms in the conventional cell
Cell: a = 7.972 Å, c = 5.148 Å
Sr ×4 at 0.3346 0.8346 0.5066; neighbours 8 O at 2.54–2.76 Å
Zn ×2 at 0.5000 0.5000 0.0000; neighbours 4 O at 1.94 Å
Si ×4 at 0.1387 0.6387 0.9458; neighbours 4 O at 1.60–1.66 Å
O ×2 at 0.5000 0.0000 0.1628; neighbours 2 Si at 1.66 Å, 2 Sr at 2.57 Å
O ×4 at 0.1396 0.6396 0.2559; neighbours 1 Si at 1.60 Å, 3 Sr at 2.55–2.73 Å
O ×8 at 0.3096 0.5797 0.7993; neighbours 1 Si at 1.63 Å, 1 Zn at 1.94 Å, 2 Sr at 2.54–2.76 Å
Volume 163.6 Å³ per formula unit, formation energy -3.175 eV/atom

---

### PbMo6I14
Space group Pn-3 (No. 201), 84 atoms in the conventional cell, origin choice 2
Cell: a = 14.364 Å
Mo ×24 at 0.5341 0.6242 0.4733; neighbours 4 Mo at 2.67 Å, 5 I at 2.75–2.85 Å
Pb ×4 at 0.5000 0.5000 0.0000; neighbours 6 I at 3.20 Å
I ×24 at 0.8784 0.3092 0.0648; neighbours 3 Mo at 2.75 Å
I ×24 at 0.8091 0.4266 0.5885; neighbours 1 Mo at 2.85 Å, 1 Pb at 3.20 Å
I ×8 at 0.8629 0.6371 0.8629; neighbours 3 Mo at 2.79 Å
Volume 741.0 Å³ per formula unit, formation energy -0.453 eV/atom

---

### Ag14MgPb6O18
Space group P1 (No. 1), 39 atoms in the conventional cell
Cell: a = 8.588 Å, b = 8.593 Å, c = 8.853 Å, α = 74.24 °, β = 74.19 °, γ = 73.59 °
Mg ×1 at 0.2244 0.2236 0.6382; neighbours 4 O at 1.97–2.02 Å
Ag ×1 at 0.6603 0.1721 0.1645; neighbours 2 O at 2.08–2.11 Å
Ag ×1 at 0.8216 0.3369 0.8407; neighbours 2 O at 2.08–2.09 Å
Ag ×1 at 0.8403 0.8407 0.3081; neighbours 2 O at 2.08–2.13 Å
Ag ×1 at 0.5257 0.9778 0.5009; neighbours 2 O at 2.07 Å
Ag ×1 at 0.9243 0.9234 0.8890; neighbours 3 O at 2.22–2.32 Å
Ag ×1 at 0.7597 0.7585 0.7295; neighbours 3 O at 2.21–2.34 Å
Ag ×1 at 0.5779 0.5784 0.5992; neighbours 3 O at 2.27–2.29 Å
Ag ×1 at 0.4401 0.4378 0.4101; neighbours 3 O at 2.19–2.35 Å
Ag ×1 at 0.2364 0.2373 0.2689; neighbours 3 O at 2.24–2.32 Å
Ag ×1 at 0.0689 0.0697 0.0992; neighbours 3 O at 2.24–2.31 Å
Ag ×1 at 0.4959 0.4957 0.9993; neighbours 2 O at 2.08 Å
Ag ×1 at 0.1719 0.6609 0.1638; neighbours 2 O at 2.08–2.11 Å
Ag ×1 at 0.3377 0.8211 0.8402; neighbours 2 O at 2.08–2.09 Å
Ag ×1 at 0.9790 0.5255 0.5003; neighbours 2 O at 2.07 Å
Pb ×1 at 0.8410 0.1779 0.5031; neighbours 6 O at 2.35–3.01 Å
Pb ×1 at 0.8341 0.5070 0.1587; neighbours 6 O at 2.12–2.21 Å
Pb ×1 at 0.4888 0.1599 0.8444; neighbours 6 O at 2.13–2.23 Å
Pb ×1 at 0.5065 0.8342 0.1589; neighbours 6 O at 2.12–2.21 Å
Pb ×1 at 0.1605 0.4884 0.8439; neighbours 6 O at 2.13–2.23 Å
Pb ×1 at 0.1768 0.8411 0.5027; neighbours 6 O at 2.37–3.02 Å
O ×1 at 0.8497 0.2454 0.2125; neighbours 2 Ag at 2.08–2.24 Å, 2 Pb at 2.14–2.46 Å
O ×1 at 0.8001 0.4827 0.4100; neighbours 2 Ag at 2.07–2.29 Å, 2 Pb at 2.12–2.48 Å
O ×1 at 0.4688 0.1076 0.1050; neighbours 2 Ag at 2.11–2.32 Å, 2 Pb at 2.20–2.21 Å
O ×1 at 0.7484 0.1489 0.7909; neighbours 2 Ag at 2.08–2.22 Å, 2 Pb at 2.13–2.42 Å
O ×1 at 0.7781 0.7784 0.1188; neighbours 2 Ag at 2.13–2.32 Å, 2 Pb at 2.19 Å
O ×1 at 0.8911 0.8942 0.5026; neighbours 2 Ag at 2.08–2.21 Å, 2 Pb at 2.35 Å
O ×1 at 0.8899 0.5268 0.8961; neighbours 2 Ag at 2.09–2.33 Å, 2 Pb at 2.19–2.21 Å
O ×1 at 0.4745 0.1864 0.5986; neighbours 1 Mg at 2.02 Å, 2 Ag at 2.08–2.34 Å, 2 Pb at 2.16–3.01 Å
O ×1 at 0.5631 0.5634 0.1766; neighbours 2 Ag at 2.08–2.19 Å, 2 Pb at 2.21 Å
O ×1 at 0.1261 0.1251 0.5210; neighbours 1 Mg at 1.97 Å, 1 Ag at 2.24 Å, 2 Pb at 2.40 Å
O ×1 at 0.4320 0.4313 0.8166; neighbours 2 Ag at 2.09–2.27 Å, 2 Pb at 2.20 Å
O ×1 at 0.1077 0.4690 0.1045; neighbours 2 Ag at 2.11–2.32 Å, 2 Pb at 2.20–2.21 Å
O ×1 at 0.4803 0.8001 0.4105; neighbours 2 Ag at 2.07–2.29 Å, 2 Pb at 2.12–2.46 Å
O ×1 at 0.2144 0.2142 0.8709; neighbours 1 Mg at 2.02 Å, 2 Pb at 2.23 Å, 1 Ag at 2.31 Å
O ×1 at 0.2446 0.8504 0.2121; neighbours 2 Ag at 2.08–2.24 Å, 2 Pb at 2.14–2.46 Å
O ×1 at 0.1872 0.4734 0.5984; neighbours 1 Mg at 2.02 Å, 2 Ag at 2.08–2.35 Å, 2 Pb at 2.16–3.02 Å
O ×1 at 0.5270 0.8897 0.8963; neighbours 2 Ag at 2.09–2.34 Å, 2 Pb at 2.19–2.21 Å
O ×1 at 0.1499 0.7477 0.7903; neighbours 2 Ag at 2.08–2.22 Å, 2 Pb at 2.13–2.42 Å
Volume 589.5 Å³ per formula unit, formation energy -0.621 eV/atom

---

### MgV6H6O18
Space group Pm (No. 6), 31 atoms in the conventional cell
Cell: a = 4.905 Å, b = 8.902 Å, c = 7.545 Å, β = 99.97 °
Mg ×1 at 0.5096 0.0000 0.7863; neighbours 6 O at 2.02–2.16 Å
V ×2 at 0.4890 0.2042 0.1738; neighbours 5 O at 1.61–2.06 Å
V ×2 at 0.5523 0.6856 0.8050; neighbours 5 O at 1.65–1.99 Å
V ×1 at 0.9867 0.0000 0.0854; neighbours 6 O at 1.65–2.15 Å
V ×1 at 0.0765 0.5000 0.9158; neighbours 6 O at 1.61–2.22 Å
H ×2 at 0.9410 0.9125 0.6336; neighbours 1 O at 0.97 Å
H ×1 at 0.7201 0.0000 0.3821; neighbours 1 O at 0.98 Å
H ×2 at 0.9417 0.4111 0.3991; neighbours 1 O at 0.99 Å
H ×1 at 0.1860 0.5000 0.5446; neighbours 1 O at 1.02 Å
O ×2 at 0.6935 0.1519 0.9784; neighbours 3 V at 1.98–2.04 Å, 1 Mg at 2.07 Å
O ×2 at 0.3511 0.6568 0.9995; neighbours 3 V at 1.85–1.97 Å
O ×2 at 0.1873 0.1502 0.2400; neighbours 2 V at 1.71–1.93 Å
O ×2 at 0.8659 0.6505 0.7495; neighbours 2 V at 1.69–2.00 Å
O ×1 at 0.6707 0.0000 0.2506; neighbours 1 H at 0.98 Å, 3 V at 2.06–2.15 Å
O ×1 at 0.3779 0.5000 0.7280; neighbours 3 V at 1.90–2.22 Å
O ×1 at 0.1822 0.0000 0.9286; neighbours 1 V at 1.65 Å, 1 Mg at 2.08 Å
O ×1 at 0.8663 0.5000 0.0575; neighbours 1 V at 1.61 Å
O ×2 at 0.6661 0.2978 0.3365; neighbours 1 V at 1.61 Å
O ×2 at 0.3839 0.8054 0.6597; neighbours 1 V at 1.65 Å, 1 Mg at 2.02 Å
O ×1 at 0.8208 0.0000 0.6150; neighbours 2 H at 0.97 Å, 1 Mg at 2.16 Å
O ×1 at 0.0657 0.5000 0.4197; neighbours 3 H at 0.99–1.02 Å
Volume 324.4 Å³ per formula unit, formation energy -2.036 eV/atom

---

### HoSeO3F
Space group P2_1/c (No. 14), 24 atoms in the conventional cell
Cell: a = 6.546 Å, b = 6.856 Å, c = 7.162 Å, β = 99.41 °
Ho ×4 at 0.3573 0.1383 0.1757; neighbours 2 F at 2.19 Å, 6 O at 2.27–2.60 Å
Se ×4 at 0.8526 0.3832 0.7894; neighbours 3 O at 1.68–1.74 Å
O ×4 at 0.3229 0.6979 0.7178; neighbours 1 Se at 1.71 Å, 2 Ho at 2.34–2.39 Å
O ×4 at 0.0094 0.1856 0.1385; neighbours 1 Se at 1.68 Å, 1 Ho at 2.27 Å
O ×4 at 0.3239 0.4661 0.3501; neighbours 1 Se at 1.74 Å, 3 Ho at 2.41–2.60 Å
F ×4 at 0.6681 0.6150 0.0237; neighbours 2 Ho at 2.19 Å
Volume 79.3 Å³ per formula unit, formation energy -2.647 eV/atom

---

### RbFeH4Cl3O2
Space group Pcca (No. 54), 44 atoms in the conventional cell
Cell: a = 8.825 Å, b = 6.873 Å, c = 11.149 Å
Rb ×4 at 0.7500 0.0000 0.3517; neighbours 8 Cl at 3.32–3.53 Å, 4 O at 3.57–3.64 Å
Fe ×4 at 0.5000 0.5369 0.2500; neighbours 2 O at 2.10 Å, 4 Cl at 2.47–2.49 Å
H ×8 at 0.5215 0.3046 0.0539; neighbours 1 O at 0.97 Å
H ×8 at 0.6787 0.2986 0.1176; neighbours 1 O at 0.97 Å
Cl ×4 at 0.7500 0.5000 0.3516; neighbours 2 Fe at 2.49 Å, 2 Rb at 3.44 Å
Cl ×8 at 0.5867 0.7942 0.1111; neighbours 1 Fe at 2.47 Å, 3 Rb at 3.32–3.53 Å
O ×8 at 0.5707 0.3164 0.1317; neighbours 2 H at 0.97 Å, 1 Fe at 2.10 Å, 2 Rb at 3.57–3.64 Å
Volume 169.1 Å³ per formula unit, formation energy -1.383 eV/atom


Relaxed crystal structure (±1.2 kcal/mol per atom)

LiSmTl2
Space group Fm-3m (No. 225), 16 atoms in the conventional cell
Cell: a = 7.297 Å
Li ×4 at 0.0000 0.0000 0.0000; neighbours 8 Tl at 3.16 Å, 6 Sm at 3.65 Å
Sm ×4 at 0.5000 0.5000 0.5000; neighbours 8 Tl at 3.16 Å, 6 Li at 3.65 Å
Tl ×8 at 0.2500 0.2500 0.7500; neighbours 4 Sm at 3.16 Å, 4 Li at 3.16 Å
Volume 97.2 Å³ per formula unit, formation energy -39 kcal/mol
Same arrangement of atoms: YbErZn2, PmSmIn2, CaTmHg2, Mg2CeEr